# Mixtures of solids and their lowest-energy products at 0 K (calculated, machine-learned potential)

5 WO2 + 4 Nb -> 5 W + 2 Nb2O5
Formation energies (eV): WO2 -6.15; Nb 0.00; W 0.00; Nb2O5 -19.89.
ΔE = 5×(0.00) + 2×(-19.89) − 5×(-6.15) − 4×(0.00) = -9.03 ± 0.4 eV

2 EuCl3 + Ca -> CaCl2 + 2 EuCl2
Formation energies (eV): EuCl3 -9.622; Ca 0.000; CaCl2 -8.300; EuCl2 -8.556.
ΔE = 1×(-8.300) + 2×(-8.556) − 2×(-9.622) − 1×(0.000) ≈ -6.17 ± 0.18 eV

2 HBr + 2 K -> H2 + 2 KBr
Formation energies (eV): HBr -0.58; K 0.00; H2 0.00; KBr -4.01.
ΔE = 1×(0.00) + 2×(-4.01) − 2×(-0.58) − 2×(0.00) = -6.86 ± 0.3 eV

* * *

# L2W3O12 in Pbcn (No. 60): L = Ho, Er, Tm and Lu (±0.7 kcal/mol per atom)

- Ho2W3O12: a 13.927 Å, b 10.014 Å, c 10.115 Å, energy of formation -1082 kcal/mol
- Er2W3O12: a 13.892 Å, b 9.984 Å, c 10.085 Å, energy of formation -1086 kcal/mol
- Tm2W3O12: a 13.853 Å, b 9.953 Å, c 10.054 Å, energy of formation -1085 kcal/mol
- Lu2W3O12: a 13.760 Å, b 9.897 Å, c 9.992 Å, energy of formation -1081 kcal/mol

* * *

# W oxides (±0.7 kcal/mol per atom of the compound)

| compound | O per W | formation energy per W (kcal/mol) | formation energy per O (kcal/mol) |
| --- | --- | --- | --- |
| WO2 | 2.00 | -142 | -71 |
| W3O8 | 2.67 | -181 | -68 |
| WO3 | 3.00 | -203 | -68 |

3 WO2 + O2 -> W3O8: -118 ± 5 kcal/mol, or -59 per O
2 W3O8 + O2 → 6 WO3: -133 ± 11 kcal/mol, or -67 per O

* * *

# Relaxed crystal structures (±0.7 kcal/mol per atom)

### W3O8
Space group P2/c (No. 13), 22 atoms in the conventional cell
Cell: a = 4.924 Å, b = 5.802 Å, c = 10.330 Å, β = 117.31 °
W ×2 at 0.5000 0.6490 0.2500
W ×4 at 0.2436 0.8313 0.5086
O ×4 at 0.0607 0.6631 0.1359
O ×4 at 0.5266 0.1076 0.6103
O ×4 at 0.4836 0.4029 0.1182
O ×4 at 0.0457 0.1088 0.1133
Volume 131.1 Å³ per formula unit, formation energy -516 kcal/mol

### W3O7
Space group P2/m (No. 10), 10 atoms in the conventional cell
Cell: a = 5.682 Å, b = 3.773 Å, c = 6.306 Å, β = 114.54 °
W ×2 at 0.7811 0.5000 0.5190
W ×1 at 0.5000 0.5000 0.0000
O ×2 at 0.5959 0.5000 0.7330
O ×2 at 0.8635 0.5000 0.2263
O ×1 at 0.5000 0.0000 0.0000
O ×2 at 0.2278 0.0000 0.4831
Volume 123.0 Å³ per formula unit, formation energy -466 kcal/mol

### WO3
Space group P6_3 (No. 173), 24 atoms in the conventional cell
Cell: a = 7.351 Å, c = 7.577 Å
W ×6 at 0.5358 0.5325 0.2663
O ×6 at 0.5222 0.4856 0.4969
O ×6 at 0.7943 0.5772 0.2222
O ×6 at 0.7837 0.5766 0.7646
Volume 59.1 Å³ per formula unit, formation energy -202 kcal/mol

### WO3
Space group R3 (No. 146), 48 atoms in the conventional cell
Cell: a = 10.610 Å, c = 6.554 Å
W ×9 at 0.1723 0.3334 0.8036
W ×3 at 0.0000 0.0000 0.4688
O ×9 at 0.1674 0.0524 0.3413
O ×9 at 0.9029 0.5938 0.3846
O ×9 at 0.3133 0.9055 0.6369
O ×9 at 0.0502 0.8867 0.6793
Volume 53.3 Å³ per formula unit, formation energy -202 kcal/mol

### W2O7
Space group Cc (No. 9), 36 atoms in the conventional cell
Cell: a = 10.236 Å, b = 10.230 Å, c = 7.212 Å, β = 134.66 °
W ×4 at 0.4010 0.2575 0.2435
W ×4 at 0.1259 0.4715 0.2654
O ×4 at 0.9479 0.3762 0.6371
O ×4 at 0.3106 0.3696 0.3715
O ×4 at 0.9434 0.3680 0.0051
O ×4 at 0.3115 0.3793 0.0004
O ×4 at 0.1328 0.1892 0.0014
O ×4 at 0.1253 0.5584 0.0096
O ×4 at 0.0760 0.1071 0.4658
Volume 134.3 Å³ per formula unit, formation energy -341 kcal/mol

### WO3
Space group P1 (No. 1), 100 atoms in the conventional cell
Cell: a = 11.211 Å, b = 11.562 Å, c = 12.029 Å, α = 92.46 °, β = 94.40 °, γ = 92.65 °
W: neighbours 5 to 6 O at 1.68–2.82 Å
O: neighbours 1 to 3 W at 1.68–2.82 Å
Volume 62.1 Å³ per formula unit, formation energy -186 kcal/mol

* * *

# GWO3 in Pm-3m (No. 221): G = Na, K and Rb (±3 kJ/mol per atom)

NaWO3: a 3.867 Å; formation energy from the elements -1080 kJ/mol. KWO3: a 3.911 Å; formation energy from the elements -1104 kJ/mol. RbWO3: a 3.954 Å; formation energy from the elements -1060 kJ/mol.

* * *

# Average Li voltages between lowest structures, 0 K (±0.2 V)

composition without Li: WO3, WO3
step: WO3 to Li3W8O24, Li3W8O24 to LiW2O6
Li per unit of it: 0 to 0.38, 0.38 to 0.5
voltage against Li metal (V): 2.57, 2.49

* * *

# Mixtures of solids and their lowest-energy products at 0 K

3 WO2 + 4 In ⟶ 3 W + 2 In2O3
Formation energies (kcal/mol): WO2 -141.8; In 0.0; W 0.0; In2O3 -222.0.
ΔE = 3×(0.0) + 2×(-222.0) − 3×(-141.8) − 4×(0.0) ≈ -19 ± 6 kcal/mol

3 Al2O3 + 6 Nd ⟶ 2 NdAl2 + Nd2O3 + 2 NdAlO3
Formation energies (kcal/mol): Al2O3 -402.7; Nd 0.0; NdAl2 -40.0; Nd2O3 -431.8; NdAlO3 -429.2.
ΔE = 2×(-40.0) + 1×(-431.8) + 2×(-429.2) − 3×(-402.7) − 6×(0.0) ≈ -162 ± 10 kcal/mol

Sr3N2 + DyN: no products of lower energy found

* * *

WO3 + 2 Tm → W + Tm2O3
Formation energies (kcal/mol): WO3 −203; Tm 0; W 0; Tm2O3 −454.
ΔE = 1×(0) + 1×(−454) − 1×(−203) − 2×(0) = −251 ± 3 kcal/mol

DyCl3 + Pt: no products of lower energy found

PdS2 + In2S3: no products of lower energy found

CoI2 + AcI3: no products of lower energy found

* * *

WO3 + Fe2O3: no products of lower energy found
TaBr5 + BaBr2: no products of lower energy found
AlBr3 + Rh: no products of lower energy found
2 CsF + CaF2 → Cs2CaF4   -27 ± 5 kJ/mol
5 H2S + 3 Np → 5 H2 + Np3S5   -1263 ± 150 kJ/mol
CeF4 + Xe: no products of lower energy found
Nd2Te3 + 6 Rb → 2 Nd + 3 Rb2Te   -187 ± 40 kJ/mol
IrF4 + NdF3: no products of lower energy found

* * *

# Reactions of solids, 0 K

WO3 + Eu2O3 ⟶ Eu2WO6
Formation energies (eV): WO3 -8.82; Eu2O3 -17.28; Eu2WO6 -27.50.
ΔE = 1×(-27.50) − 1×(-8.82) − 1×(-17.28) = -1.40 ± 0.15 eV

CaTe + Ce2Te3 ⟶ CaCe2Te4
Formation energies (eV): CaTe -3.79; Ce2Te3 -8.83; CaCe2Te4 -12.45.
ΔE = 1×(-12.45) − 1×(-3.79) − 1×(-8.83) = 0.17 ± 0.2 eV